Crystal structures (calculated, ±0.05 eV/atom)

### Zr5FeSb3
Space group P6_3/mcm (No. 193), 18 atoms in the conventional cell
Cell: a = 8.566 Å, c = 5.749 Å
Zr ×6 at 0.7372 0.0000 0.2500; neighbours 2 Fe at 2.67 Å, 5 Sb at 2.93–3.06 Å, 10 Zr at 3.51–3.90 Å
Zr ×4 at 0.3333 0.6667 0.5000; neighbours 8 Zr at 2.87–3.51 Å, 6 Sb at 3.02 Å
Fe ×2 at 0.0000 0.0000 0.5000; neighbours 6 Zr at 2.67 Å, 2 Fe at 2.87 Å
Sb ×6 at 0.3859 0.0000 0.2500; neighbours 9 Zr at 2.93–3.06 Å
Volume 182.7 Å³ per formula unit, formation energy -0.748 eV/atom

### Zr6FeSb2
Space group P-62m (No. 189), 9 atoms in the conventional cell
Cell: a = 7.752 Å, c = 3.611 Å
Zr ×3 at 0.5983 0.0000 0.5000; neighbours 4 Sb at 2.97 Å, 1 Fe at 3.11 Å, 12 Zr at 3.26–4.09 Å
Zr ×3 at 0.0000 0.2424 0.0000; neighbours 2 Fe at 2.61 Å, 2 Sb at 3.00 Å, 10 Zr at 3.25–3.61 Å
Fe ×1 at 0.0000 0.0000 0.5000; neighbours 9 Zr at 2.61–3.11 Å
Sb ×2 at 0.3333 0.6667 0.0000; neighbours 9 Zr at 2.97–3.00 Å
Volume 187.9 Å³ per formula unit, formation energy -0.616 eV/atom